## Crystal structures (calculated, ±1.2 kcal/mol per atom)

LiTa2Te4Br10O
Space group P1 (No. 1), 18 atoms in the conventional cell
Cell: a = 7.002 Å, b = 8.615 Å, c = 9.219 Å, α = 82.73 °, β = 86.41 °, γ = 74.59 °
Li ×1 at 0.4078 0.1763 0.8060; neighbours 3 Br at 2.51–2.73 Å, 2 Te at 2.98–3.02 Å
Ta ×1 at 0.4928 0.3574 0.3556; neighbours 1 O at 1.90 Å, 5 Br at 2.45–2.57 Å
Ta ×1 at 0.5058 0.6424 0.6295; neighbours 1 O at 1.86 Å, 5 Br at 2.44–2.66 Å
Te ×1 at 0.9226 0.8022 0.0027; neighbours 2 Te at 2.71–2.74 Å
Te ×1 at 0.0569 0.2053 0.0107; neighbours 2 Te at 2.74 Å, 1 Li at 2.98 Å
Te ×1 at 0.1659 0.9030 0.1654; neighbours 2 Te at 2.71–2.75 Å
Te ×1 at 0.8535 0.0890 0.8242; neighbours 2 Te at 2.74 Å, 1 Li at 3.02 Å
Br ×1 at 0.4861 0.1547 0.1757; neighbours 1 Ta at 2.57 Å
Br ×1 at 0.6205 0.5341 0.1662; neighbours 1 Ta at 2.45 Å
Br ×1 at 0.1403 0.5169 0.2867; neighbours 1 Ta at 2.56 Å
Br ×1 at 0.8255 0.1912 0.4257; neighbours 1 Ta at 2.46 Å
Br ×1 at 0.6604 0.8022 0.4439; neighbours 1 Ta at 2.44 Å
Br ×1 at 0.3198 0.1904 0.5443; neighbours 1 Li at 2.51 Å, 1 Ta at 2.57 Å
Br ×1 at 0.1630 0.7965 0.5774; neighbours 1 Ta at 2.46 Å
Br ×1 at 0.8508 0.4834 0.7157; neighbours 1 Ta at 2.56 Å
Br ×1 at 0.3726 0.4735 0.8442; neighbours 1 Li at 2.57 Å, 1 Ta at 2.58 Å
Br ×1 at 0.5095 0.8460 0.8233; neighbours 1 Ta at 2.66 Å, 1 Li at 2.73 Å
O ×1 at 0.4962 0.4926 0.5028; neighbours 2 Ta at 1.86–1.90 Å
Volume 531.6 Å³ per formula unit, formation energy -394 kcal/mol

NaCeAu2
Space group Fm-3m (No. 225), 16 atoms in the conventional cell
Cell: a = 7.147 Å
Na ×4 at 0.0000 0.5000 0.5000; neighbours 8 Au at 3.09 Å, 6 Ce at 3.57 Å
Ce ×4 at 0.0000 0.5000 0.0000; neighbours 8 Au at 3.09 Å, 6 Na at 3.57 Å, 12 Ce at 5.05 Å
Au ×8 at 0.7500 0.2500 0.2500; neighbours 4 Na at 3.09 Å, 4 Ce at 3.09 Å
Volume 91.3 Å³ per formula unit, formation energy -45 kcal/mol

MgCe2V2O8
Space group C2 (No. 5), 26 atoms in the conventional cell
Cell: a = 6.563 Å, b = 10.502 Å, c = 6.297 Å, β = 120.92 °
Ce ×2 at 0.0000 0.9028 0.5000; neighbours 8 O at 2.36–2.60 Å
Ce ×2 at 0.0000 0.1249 0.0000; neighbours 8 O at 2.42–2.60 Å
Mg ×2 at 0.0000 0.6077 0.5000; neighbours 4 O at 1.95 Å
V ×2 at 0.0000 0.6309 0.0000; neighbours 4 O at 1.76–1.81 Å
V ×2 at 0.0000 0.3506 0.5000; neighbours 4 O at 1.72–1.88 Å
O ×4 at 0.0662 0.7099 0.7874; neighbours 1 V at 1.81 Å, 1 Mg at 1.95 Å, 2 Ce at 2.60 Å
O ×4 at 0.2398 0.4740 0.6575; neighbours 1 V at 1.88 Å, 1 Mg at 1.96 Å, 2 Ce at 2.49–2.51 Å
O ×4 at 0.1041 0.2770 0.3298; neighbours 1 V at 1.72 Å, 2 Ce at 2.42–2.60 Å
O ×4 at 0.2689 0.5479 0.1785; neighbours 1 V at 1.76 Å, 2 Ce at 2.36–2.44 Å
Volume 186.2 Å³ per formula unit, formation energy -917 kcal/mol

YHo
Space group P-6m2 (No. 187), 2 atoms in the conventional cell
Cell: a = 3.591 Å, c = 5.664 Å
Y ×1 at 0.3333 0.6667 0.5000; neighbours 6 Ho at 3.51 Å, 6 Y at 3.59 Å
Ho ×1 at 0.6667 0.3333 0.0000; neighbours 6 Y at 3.51 Å, 6 Ho at 3.59 Å
Volume 63.3 Å³ per formula unit, formation energy 1 kcal/mol